Crystal structure (computed, from a machine-learned potential, ±0.03 eV per atom)

Ni11Ge2Se4
Space group P4mm (No. 99), 17 atoms in the conventional cell
Cell: a = 3.602 Å, c = 18.122 Å
Ni ×2 at 0.0000 0.5000 0.4081; neighbours 2 Se at 2.43 Å, 2 Ge at 2.49 Å, 2 Ni at 2.51 Å
Ni ×2 at 0.5000 0.0000 0.9004; neighbours 2 Se at 2.33 Å, 2 Ni at 2.51 Å, 2 Ge at 2.51 Å
Ni ×2 at 0.5000 0.0000 0.0932; neighbours 2 Se at 2.32 Å, 2 Ge at 2.51 Å, 2 Ni at 2.51 Å
Ni ×2 at 0.0000 0.5000 0.6009; neighbours 2 Se at 2.33 Å, 2 Ni at 2.50 Å, 2 Ge at 2.52 Å
Ni ×1 at 0.0000 0.0000 0.5050; neighbours 8 Ni at 2.50 Å, 4 Ge at 2.55 Å
Ni ×1 at 0.5000 0.5000 0.9966; neighbours 8 Ni at 2.51 Å, 4 Ge at 2.55 Å
Ni ×1 at 0.5000 0.5000 0.3009; neighbours 5 Se at 2.30–2.57 Å
Ge ×1 at 0.0000 0.0000 0.9967; neighbours 12 Ni at 2.51–2.55 Å
Ge ×1 at 0.5000 0.5000 0.5034; neighbours 12 Ni at 2.49–2.55 Å
Se ×1 at 0.0000 0.0000 0.3185; neighbours 8 Ni at 2.43–2.57 Å
Se ×1 at 0.5000 0.5000 0.8190; neighbours 4 Ni at 2.33 Å
Se ×1 at 0.5000 0.5000 0.1739; neighbours 5 Ni at 2.30–2.32 Å
Se ×1 at 0.0000 0.0000 0.6823; neighbours 4 Ni at 2.33 Å
Volume 235.1 Å³ per formula unit, formation energy −6.14 eV per formula unit